Polymorphs of LiTb3 (computed, ±0.6 kcal/mol)

A) P6_3/mmc, 115.4 Å³ per formula unit, energy above the lowest 0.0 kcal/mol
   Li: 12 Tb at 3.41–3.46 Å
   Tb: 4 Li at 3.41–3.46 Å, 8 Tb at 3.42–3.50 Å
B) I4/mmm, 115.4 Å³ per formula unit, energy above the lowest 1.4 kcal/mol
   Li: 12 Tb at 3.39–3.47 Å
   Tb: 12 Tb at 3.39–4.79 Å, 4 Li at 3.47 Å
   Tb: 4 Li at 3.39 Å, 12 Tb at 3.47–4.79 Å
C) Pm-3m, 115.7 Å³ per formula unit, energy above the lowest 1.0 kcal/mol
   Li: 12 Tb at 3.45 Å
   Tb: 8 Tb at 3.45 Å, 4 Li at 3.45 Å

* * *

Polymorphs of LiTe3

a) P-3c1, 114.3 Å³ per formula unit, relative energy 0.0 kcal/mol
   Li: 6 Te at 3.03–3.10 Å
   Li: 6 Te at 3.02–3.09 Å
   Li: 6 Te at 3.06 Å
   Li: 6 Te at 3.07 Å
   Te: 4 Te at 2.88–3.24 Å, 2 Li at 3.02–3.07 Å
   Te: 3 Te at 2.83–3.24 Å, 2 Li at 3.06–3.10 Å
   Te: 2 Te at 2.83 Å, 2 Li at 3.09 Å
   Te: 4 Te at 2.98–3.10 Å, 2 Li at 3.03 Å

b) C2/m, 112.3 Å³ per formula unit, relative energy 4.4 kcal/mol
   Li: 6 Te at 2.94–3.07 Å
   Te: 3 Te at 2.91–3.06 Å, 3 Li at 3.05–3.07 Å
   Te: 1 Li at 2.94 Å, 5 Te at 3.06–3.08 Å
   Te: 4 Te at 2.91–3.08 Å, 2 Li at 3.06 Å

* * *

Polymorphs of LiTi2VO6 (±1.5 kcal/mol)

1) C2/m, 104.3 Å³ per formula unit, relative energy 0.0 kcal/mol; a = 12.401 Å, b = 2.957 Å, c = 5.792 Å, β = 100.8 °
   Li: 6 O at 2.08–2.16 Å
   Ti: 6 O at 1.89–2.06 Å
   V: 6 O at 2.00–2.06 Å
   O: 1 to 3 Ti at 1.89–2.06 Å, 0 to 2 V at 2.00–2.06 Å, 0 to 2 Li at 2.08–2.16 Å

2) P2_1/c, 115.5 Å³ per formula unit, relative energy 4.9 kcal/mol; a = 9.740 Å, b = 8.797 Å, c = 5.548 Å, β = 103.6 °
   Li: 5 O at 2.06–2.43 Å
   Ti: 4 O at 1.75–1.84 Å
   V: 6 O at 1.92–2.13 Å
   O: 1 to 2 Ti at 1.75–1.84 Å, 0 to 1 Li at 2.06–2.43 Å, 0 to 2 V at 1.92–2.13 Å

* * *

Polymorphs of LiTi3O4 (±7 meV/atom)

A) Cm, 73.0 Å³ per formula unit, relative energy 4 meV/atom; a = 9.909 Å, b = 2.949 Å, c = 5.080 Å, β = 100.4 °
   Li (0.743, 0.500, 0.267): 6 O at 1.92–2.18 Å
   Ti (0.498, 0.000, 0.993): 6 O at 2.10–2.21 Å, 4 Ti at 2.74–2.82 Å
   Ti (0.762, 0.000, 0.772): 6 O at 2.04–2.13 Å, 3 Ti at 2.79–2.82 Å
   Ti (0.496, 0.500, 0.539): 6 O at 2.06–2.12 Å, 3 Ti at 2.74–2.79 Å
   O (0.637, 0.500, 0.907): 1 Li at 1.93 Å, 5 Ti at 2.12 Å
   O (0.363, 0.000, 0.610): 1 Li at 1.92 Å, 5 Ti at 2.04–2.15 Å
   O (0.382, 0.500, 0.145): 4 Ti at 2.05–2.11 Å, 2 Li at 2.18 Å
   O (0.619, 0.000, 0.403): 4 Ti at 2.11–2.21 Å, 2 Li at 2.12 Å

B) Amm2, 73.0 Å³ per formula unit, relative energy 0 meV/atom; a = 2.964 Å, b = 5.892 Å, c = 8.363 Å
   Li (0.000, 0.000, 0.497): 6 O at 1.93–2.11 Å
   Ti (0.000, 0.000, 0.983): 6 O at 2.09–2.25 Å, 4 Ti at 2.74 Å
   Ti (0.500, 0.233, 0.762): 6 O at 2.04–2.16 Å, 3 Ti at 2.74 Å
   O (0.500, 0.746, 0.509): 4 Ti at 2.07–2.12 Å, 2 Li at 2.11 Å
   O (0.000, 0.000, 0.252): 1 Li at 2.05 Å, 5 Ti at 2.16–2.25 Å
   O (0.000, 0.000, 0.728): 1 Li at 1.93 Å, 5 Ti at 2.04–2.13 Å